Relaxed crystal structures (calculated, ±0.05 eV per atom)

### Na3Ga3NbP5SO24
Space group P1 (No. 1), 111 atoms in the conventional cell
Cell: a = 8.496 Å, b = 8.504 Å, c = 21.642 Å, α = 90.11 °, β = 90.03 °, γ = 119.94 °
Na: neighbours 6 to 8 O at 2.29–2.90 Å
Nb: neighbours 6 O at 1.88–2.06 Å
Ga: neighbours 6 O at 1.87–2.16 Å
P: neighbours 4 O at 1.49–1.60 Å
S: neighbours 4 O at 1.45–1.50 Å
O: neighbours 0 to 1 P at 1.49–1.60 Å, 0 to 1 Ga at 1.87–2.16 Å, 0 to 2 Na at 2.29–2.90 Å, 0 to 1 S at 1.45–1.50 Å, 0 to 1 Nb at 1.88–2.06 Å
Volume 451.7 Å³ per formula unit, formation energy -90.00 eV per formula unit

---

### TlHPO3
Space group P2_1/c (No. 14), 24 atoms in the conventional cell
Cell: a = 5.580 Å, b = 8.430 Å, c = 7.680 Å, β = 95.32 °
Tl ×4 at 0.5315 0.7557 0.5948
P ×4 at 0.9787 0.4464 0.6265
H ×4 at 0.0531 0.6391 0.8117
O ×4 at 0.7183 0.4577 0.6607
O ×4 at 0.0909 0.2831 0.6242
O ×4 at 0.1442 0.5489 0.7626
Volume 89.9 Å³ per formula unit, formation energy -9.95 eV per formula unit

---

### Er2B4C
Space group Immm (No. 71), 14 atoms in the conventional cell
Cell: a = 3.242 Å, b = 6.536 Å, c = 7.354 Å
Er ×4 at 0.0000 0.5000 0.2351
B ×4 at 0.5000 0.6352 0.5000
B ×4 at 0.0000 0.2278 0.5000
C ×2 at 0.0000 0.0000 0.5000
Volume 77.9 Å³ per formula unit, formation energy -4.69 eV per formula unit

---

### Y12Re5C6
Space group P-62m (No. 189), 23 atoms in the conventional cell
Cell: a = 10.424 Å, c = 5.012 Å
Y ×6 at 0.7554 0.1997 0.5000
Y ×3 at 0.5680 0.5680 0.0000
Y ×3 at 0.1966 0.1966 0.0000
Re ×3 at 0.8647 0.8647 0.5000
Re ×2 at 0.6667 0.3333 0.0000
C ×6 at 0.7297 0.1890 0.0000
Volume 471.6 Å³ per formula unit, formation energy -3.33 eV per formula unit

---

### K3RuF12
Space group P1 (No. 1), 16 atoms in the conventional cell
Cell: a = 6.500 Å, b = 6.937 Å, c = 6.952 Å, α = 91.27 °, β = 90.70 °, γ = 90.22 °
K ×1 at 0.5531 0.9665 0.0004
K ×1 at 0.1391 0.9732 0.4995
K ×1 at 0.1323 0.4666 0.9989
Ru ×1 at 0.0490 0.9666 0.9991
F ×1 at 0.5073 0.7202 0.4360
F ×1 at 0.9846 0.4091 0.4195
F ×1 at 0.8792 0.7431 0.9227
F ×1 at 0.6497 0.7250 0.5907
F ×1 at 0.2248 0.1348 0.1724
F ×1 at 0.0566 0.5402 0.5629
F ×1 at 0.2253 0.1361 0.8362
F ×1 at 0.2261 0.7966 0.1632
F ×1 at 0.8871 0.8952 0.2209
F ×1 at 0.8839 0.0388 0.7766
F ×1 at 0.8835 0.1905 0.0753
F ×1 at 0.2187 0.7976 0.8255
Volume 313.4 Å³ per formula unit, formation energy -26.75 eV per formula unit

---

### KLiMg6O7
Space group P4mm (No. 99), 15 atoms in the conventional cell
Cell: a = 4.426 Å, c = 8.388 Å
K ×1 at 0.5000 0.5000 0.9519
Li ×1 at 0.0000 0.0000 0.0027
Mg ×1 at 0.5000 0.5000 0.4797
Mg ×1 at 0.0000 0.0000 0.5062
Mg ×2 at 0.0000 0.5000 0.7676
Mg ×2 at 0.0000 0.5000 0.2236
O ×1 at 0.5000 0.5000 0.2576
O ×1 at 0.0000 0.0000 0.7499
O ×1 at 0.0000 0.0000 0.2679
O ×2 at 0.0000 0.5000 0.9934
O ×2 at 0.0000 0.5000 0.5325
Volume 164.3 Å³ per formula unit, formation energy -34.22 eV per formula unit

---

### CsNdMo2O8
Space group C2/c (No. 15), 48 atoms in the conventional cell
Cell: a = 10.757 Å, b = 10.640 Å, c = 7.768 Å, β = 130.61 °
Cs ×4 at 0.5000 0.6932 0.7500
Nd ×4 at 0.5000 0.2692 0.7500
Mo ×8 at 0.3093 0.0015 0.7669
O ×8 at 0.3164 0.9294 0.5726
O ×8 at 0.7649 0.1570 0.8637
O ×8 at 0.5262 0.1054 0.9738
O ×8 at 0.1347 0.9288 0.7013
Volume 168.7 Å³ per formula unit, formation energy -30.60 eV per formula unit

---

### NaMg6HfO7
Space group P4mm (No. 99), 15 atoms in the conventional cell
Cell: a = 4.291 Å, c = 8.693 Å
Na ×1 at 0.0000 0.0000 0.0019
Hf ×1 at 0.5000 0.5000 0.9991
Mg ×1 at 0.0000 0.0000 0.4962
Mg ×1 at 0.5000 0.5000 0.4982
Mg ×2 at 0.5000 0.0000 0.7392
Mg ×2 at 0.5000 0.0000 0.2571
O ×1 at 0.0000 0.0000 0.2653
O ×1 at 0.5000 0.5000 0.7414
O ×1 at 0.5000 0.5000 0.2547
O ×2 at 0.5000 0.0000 0.0031
O ×2 at 0.5000 0.0000 0.4972
Volume 160.1 Å³ per formula unit, formation energy -38.76 eV per formula unit


Relaxed crystal structures (±1.2 kcal/mol per atom)

### LiCr2P3O12
Space group P-1 (No. 2), 36 atoms in the conventional cell
Cell: a = 8.075 Å, b = 8.113 Å, c = 8.564 Å, α = 62.75 °, β = 62.63 °, γ = 60.55 °
Li ×2 at 0.2398 0.9327 0.1248
Cr ×2 at 0.8582 0.8527 0.4261
Cr ×2 at 0.3510 0.3566 0.9433
P ×2 at 0.7445 0.4726 0.7457
P ×2 at 0.4638 0.0314 0.7518
P ×2 at 0.0322 0.7492 0.7519
O ×2 at 0.9931 0.2098 0.4315
O ×2 at 0.5283 0.4954 0.7970
O ×2 at 0.1749 0.5384 0.8013
O ×2 at 0.1187 0.7391 0.2566
O ×2 at 0.8280 0.7910 0.9027
O ×2 at 0.7780 0.5080 0.8910
O ×2 at 0.1970 0.3816 0.4394
O ×2 at 0.5377 0.1583 0.0830
O ×2 at 0.4914 0.1767 0.8000
O ×2 at 0.2540 0.1184 0.7346
O ×2 at 0.6236 0.9959 0.5767
O ×2 at 0.8968 0.0951 0.2733
Volume 207.0 Å³ per formula unit, formation energy -956 kcal/mol

---

### Na4InNb3Si5SO24
Space group P1 (No. 1), 114 atoms in the conventional cell
Cell: a = 8.860 Å, b = 8.884 Å, c = 22.129 Å, α = 89.96 °, β = 89.62 °, γ = 60.27 °
Na: neighbours 6 to 8 O at 2.26–3.03 Å
Nb: neighbours 6 O at 1.83–2.25 Å
In: neighbours 6 O at 1.99–2.39 Å
Si: neighbours 4 O at 1.57–1.70 Å
S: neighbours 4 O at 1.45–1.50 Å
O: neighbours 0 to 1 S at 1.45–1.50 Å, 0 to 1 In at 1.99–2.39 Å, 0 to 3 Na at 2.26–3.03 Å, 0 to 1 Si at 1.57–1.70 Å, 0 to 1 Nb at 1.83–2.25 Å
Volume 504.1 Å³ per formula unit, formation energy -2336 kcal/mol

---

### RbKAu8In4
Space group I422 (No. 97), 28 atoms in the conventional cell
Cell: a = 8.658 Å, c = 8.292 Å
K ×2 at 0.5000 0.5000 0.5000
Rb ×2 at 0.0000 0.0000 0.5000
In ×8 at 0.6470 0.1470 0.7500
Au ×16 at 0.6464 0.1518 0.4154
Volume 310.8 Å³ per formula unit, formation energy -74 kcal/mol

---

### Sm3Si2Cl5O6
Space group C2/m (No. 12), 64 atoms in the conventional cell
Cell: a = 10.585 Å, b = 10.491 Å, c = 11.840 Å, β = 103.12 °
Sm ×8 at 0.8337 0.2477 0.8322
Sm ×4 at 0.2500 0.2500 0.5000
Si ×8 at 0.9639 0.1445 0.3578
Cl ×4 at 0.8857 0.5000 0.8592
Cl ×8 at 0.1065 0.2087 0.9209
Cl ×4 at 0.2632 0.5000 0.8299
Cl ×4 at 0.8184 0.5000 0.5041
O ×4 at 0.4530 0.5000 0.3110
O ×8 at 0.8259 0.2154 0.3281
O ×8 at 0.9137 0.2162 0.6721
O ×4 at 0.0000 0.8558 0.5000
Volume 320.1 Å³ per formula unit, formation energy -1155 kcal/mol

---

### O2
Space group Cmc2_1 (No. 36), 12 atoms in the conventional cell
Cell: a = 6.451 Å, b = 4.824 Å, c = 5.210 Å
O ×8 at 0.6111 0.8384 0.7954
O ×4 at 0.0000 0.1521 0.6290
Volume 27.0 Å³ per formula unit, formation energy 40 kcal/mol

---

### Li2NiO2F
Space group C2/m (No. 12), 24 atoms in the conventional cell
Cell: a = 5.051 Å, b = 2.769 Å, c = 13.984 Å, β = 92.01 °
Li ×2 at 0.0000 0.0000 0.5000
Li ×2 at 0.0000 0.0000 0.0000
Li ×4 at 0.8380 0.5000 0.1627
Ni ×4 at 0.8298 0.5000 0.6681
O ×4 at 0.9788 0.0000 0.7441
O ×4 at 0.8190 0.5000 0.4080
F ×4 at 0.8293 0.5000 0.9184
Volume 48.9 Å³ per formula unit, formation energy -291 kcal/mol